## Crystal structure (calculated, ±0.05 eV/atom)

MnTl3
Space group P6_3/mmc (No. 194), 8 atoms in the conventional cell
Cell: a = 6.472 Å, c = 5.444 Å
Mn ×2 at 0.6667 0.3333 0.2500; neighbours 12 Tl at 3.24–3.29 Å
Tl ×6 at 0.3378 0.1689 0.7500; neighbours 8 Tl at 3.19–3.32 Å, 4 Mn at 3.24–3.29 Å
Volume 98.8 Å³ per formula unit, formation energy 0.216 eV/atom
Same arrangement of atoms: LiAg3, DyEr3, Tc3Co, MgHo3